Crystal structures (calculated, ±3 kJ/mol per atom)

### MgBiTiP3O12
Space group R3c (No. 161), 108 atoms in the conventional cell
Cell: a = 8.835 Å, c = 19.415 Å
Mg ×6 at 0.0000 0.0000 0.0073; neighbours 6 O at 2.10–2.13 Å
Ti ×6 at 0.0000 0.0000 0.8513; neighbours 6 O at 1.90–2.09 Å
Bi ×6 at 0.0000 0.0000 0.6694; neighbours 6 O at 2.25–2.27 Å
P ×18 at 0.9893 0.3392 0.5816; neighbours 4 O at 1.49–1.58 Å
O ×18 at 0.7503 0.0129 0.6770; neighbours 1 P at 1.49 Å, 1 Bi at 2.27 Å
O ×18 at 0.1674 0.5041 0.5956; neighbours 1 P at 1.54 Å, 1 Ti at 2.09 Å, 1 Mg at 2.10 Å
O ×18 at 0.0036 0.1736 0.5840; neighbours 1 P at 1.53 Å, 1 Mg at 2.13 Å, 1 Bi at 2.25 Å
O ×18 at 0.1897 0.1825 0.8026; neighbours 1 P at 1.58 Å, 1 Ti at 1.90 Å
Volume 218.8 Å³ per formula unit, formation energy -4384 kJ/mol
Same arrangement of atoms: ZnTiSbP3O12, ZnBiTiP3O12

### MgPb2Bi2V2O10
Space group P1 (No. 1), 17 atoms in the conventional cell
Cell: a = 5.852 Å, b = 7.082 Å, c = 7.187 Å, α = 107.48 °, β = 95.45 °, γ = 109.65 °
Mg ×1 at 0.0269 0.0909 0.8706; neighbours 5 O at 1.97–2.17 Å
V ×1 at 0.1506 0.3256 0.6240; neighbours 4 O at 1.76–1.82 Å
V ×1 at 0.8619 0.6871 0.3693; neighbours 4 O at 1.73–1.84 Å
Bi ×1 at 0.5947 0.0499 0.2455; neighbours 5 O at 2.12–2.50 Å
Bi ×1 at 0.4334 0.9486 0.7285; neighbours 5 O at 2.09–2.73 Å
Pb ×1 at 0.2876 0.4442 0.2371; neighbours 5 O at 2.25–2.76 Å
Pb ×1 at 0.8461 0.6215 0.9008; neighbours 7 O at 2.37–2.97 Å
O ×1 at 0.7242 0.0079 0.9763; neighbours 1 Mg at 1.97 Å, 2 Bi at 2.12–2.18 Å, 1 Pb at 2.96 Å
O ×1 at 0.2422 0.9440 0.9599; neighbours 1 Mg at 2.05 Å, 2 Bi at 2.09–2.50 Å, 1 Pb at 2.54 Å
O ×1 at 0.6678 0.4083 0.3287; neighbours 1 V at 1.83 Å, 1 Bi at 2.30 Å, 1 Pb at 2.38 Å
O ×1 at 0.3043 0.5744 0.5808; neighbours 1 V at 1.82 Å, 1 Pb at 2.34 Å, 1 Bi at 2.35 Å
O ×1 at 0.0812 0.6884 0.2187; neighbours 1 V at 1.75 Å, 2 Pb at 2.38–2.45 Å
O ×1 at 0.3520 0.2632 0.7789; neighbours 1 V at 1.79 Å, 1 Mg at 2.17 Å, 1 Bi at 2.36 Å, 1 Pb at 2.97 Å
O ×1 at 0.9334 0.8420 0.6207; neighbours 1 V at 1.73 Å, 1 Mg at 1.97 Å, 1 Bi at 2.73 Å, 1 Pb at 2.88 Å
O ×1 at 0.9976 0.1458 0.3799; neighbours 1 V at 1.76 Å, 1 Bi at 2.25 Å, 1 Pb at 2.76 Å
O ×1 at 0.6106 0.7224 0.2270; neighbours 1 V at 1.84 Å, 2 Pb at 2.25–2.86 Å, 1 Bi at 2.32 Å
O ×1 at 0.9146 0.3007 0.7682; neighbours 1 V at 1.80 Å, 1 Mg at 2.10 Å, 1 Pb at 2.37 Å
Volume 261.2 Å³ per formula unit, formation energy -2872 kJ/mol

### MgPb2Bi2V2O10
Space group P1 (No. 1), 17 atoms in the conventional cell
Cell: a = 5.766 Å, b = 7.024 Å, c = 7.559 Å, α = 72.63 °, β = 84.88 °, γ = 68.37 °
Mg ×1 at 0.2219 0.4206 0.3881; neighbours 5 O at 1.99–2.11 Å
V ×1 at 0.7984 0.3302 0.3803; neighbours 4 O at 1.73–1.86 Å
V ×1 at 0.2151 0.6592 0.6349; neighbours 4 O at 1.70–1.89 Å
Bi ×1 at 0.5356 0.0519 0.7532; neighbours 5 O at 2.12–2.42 Å
Bi ×1 at 0.4444 0.9446 0.2635; neighbours 6 O at 2.14–2.75 Å
Pb ×1 at 0.8576 0.3575 0.8643; neighbours 6 O at 2.23–3.00 Å
Pb ×1 at 0.0901 0.7617 0.0278; neighbours 6 O at 2.23–2.89 Å
O ×1 at 0.2614 0.0113 0.0059; neighbours 2 Bi at 2.14–2.39 Å, 2 Pb at 2.27–2.68 Å
O ×1 at 0.7262 0.0350 0.9877; neighbours 2 Bi at 2.12–2.60 Å, 2 Pb at 2.23–2.54 Å
O ×1 at 0.2167 0.3817 0.6633; neighbours 1 V at 1.89 Å, 1 Mg at 2.01 Å, 1 Bi at 2.31 Å, 1 Pb at 2.48 Å
O ×1 at 0.8432 0.5739 0.3033; neighbours 1 V at 1.74 Å, 1 Mg at 2.11 Å, 1 Pb at 2.71 Å, 1 Bi at 2.72 Å
O ×1 at 0.9296 0.7788 0.7240; neighbours 1 V at 1.73 Å, 1 Bi at 2.42 Å, 2 Pb at 2.51–3.00 Å
O ×1 at 0.5616 0.2766 0.3027; neighbours 1 V at 1.73 Å, 1 Mg at 1.99 Å, 1 Bi at 2.75 Å
O ×1 at 0.2653 0.7023 0.3771; neighbours 1 V at 1.89 Å, 1 Mg at 2.06 Å, 1 Bi at 2.23 Å, 1 Pb at 2.77 Å
O ×1 at 0.7575 0.2599 0.6358; neighbours 1 V at 1.86 Å, 1 Bi at 2.23 Å, 1 Pb at 2.23 Å
O ×1 at 0.4533 0.6665 0.7471; neighbours 1 V at 1.70 Å, 2 Pb at 2.53–2.89 Å
O ×1 at 0.1329 0.1678 0.3669; neighbours 1 V at 1.86 Å, 1 Mg at 2.07 Å, 1 Bi at 2.17 Å
Volume 271.5 Å³ per formula unit, formation energy -2870 kJ/mol


Crystal structures (±0.7 kcal/mol per atom)

MgZn2Bi6Ru8O27
Space group P1 (No. 1), 44 atoms in the conventional cell
Cell: a = 7.235 Å, b = 7.275 Å, c = 10.218 Å, α = 90.27 °, β = 90.25 °, γ = 90.55 °
Mg ×1 at 0.5005 0.5159 0.7728; neighbours 6 O at 2.03–2.34 Å
Zn ×1 at 0.7291 0.8156 0.2760; neighbours 4 O at 2.01–2.08 Å
Zn ×1 at 0.5651 0.9957 0.9733; neighbours 4 O at 2.05–2.16 Å
Bi ×1 at 0.2406 0.2150 0.7645; neighbours 8 O at 2.21–2.92 Å
Bi ×1 at 0.2269 0.7582 0.2243; neighbours 7 O at 2.12–2.90 Å
Bi ×1 at 0.7655 0.2255 0.7497; neighbours 8 O at 2.18–2.71 Å
Bi ×1 at 0.9903 0.5029 0.4884; neighbours 8 O at 2.32–2.76 Å
Bi ×1 at 0.0093 0.0002 0.4867; neighbours 8 O at 2.28–2.66 Å
Bi ×1 at 0.5211 0.4826 0.0539; neighbours 5 O at 2.11–2.74 Å
Ru ×1 at 0.2434 0.2467 0.2549; neighbours 6 O at 1.95–2.00 Å
Ru ×1 at 0.7585 0.7581 0.7465; neighbours 6 O at 1.94–2.08 Å
Ru ×1 at 0.2415 0.7587 0.7506; neighbours 6 O at 1.94–2.08 Å
Ru ×1 at 0.7507 0.2391 0.2533; neighbours 6 O at 1.93–2.14 Å
Ru ×1 at 0.0029 0.4973 0.9915; neighbours 6 O at 1.95–2.02 Å
Ru ×1 at 0.4995 0.0024 0.5020; neighbours 6 O at 1.96–2.05 Å
Ru ×1 at 0.9929 0.9968 0.0035; neighbours 6 O at 1.94–2.13 Å
Ru ×1 at 0.5020 0.5015 0.4906; neighbours 6 O at 1.97–2.00 Å
O ×1 at 0.9968 0.2477 0.9135; neighbours 2 Ru at 1.98–2.05 Å, 2 Bi at 2.35–2.37 Å
O ×1 at 0.5273 0.7520 0.4126; neighbours 2 Ru at 2.00–2.05 Å, 1 Zn at 2.07 Å, 1 Bi at 2.90 Å
O ×1 at 0.9991 0.2381 0.3372; neighbours 2 Ru at 1.96–1.99 Å, 2 Bi at 2.31–2.46 Å
O ×1 at 0.5017 0.7798 0.8368; neighbours 1 Mg at 2.03 Å, 2 Ru at 2.08 Å, 1 Zn at 2.14 Å
O ×1 at 0.3144 0.5582 0.6266; neighbours 2 Ru at 1.99 Å, 1 Mg at 2.03 Å, 2 Bi at 2.76–2.92 Å
O ×1 at 0.7545 0.0051 0.1249; neighbours 2 Zn at 2.06–2.08 Å, 2 Ru at 2.13 Å
O ×1 at 0.7046 0.9606 0.6271; neighbours 2 Ru at 1.96–1.98 Å, 2 Bi at 2.33–2.65 Å
O ×1 at 0.1988 0.4437 0.1229; neighbours 2 Ru at 1.99 Å, 2 Bi at 2.45–2.51 Å
O ×1 at 0.6984 0.5459 0.6245; neighbours 2 Ru at 1.99–2.02 Å, 1 Mg at 2.10 Å, 2 Bi at 2.55–2.71 Å
O ×1 at 0.1725 0.0409 0.1417; neighbours 2 Ru at 1.94 Å, 1 Bi at 2.26 Å
O ×1 at 0.2935 0.9593 0.6284; neighbours 2 Ru at 1.96–2.00 Å, 2 Bi at 2.35–2.53 Å
O ×1 at 0.8023 0.4154 0.1109; neighbours 2 Ru at 1.98 Å, 1 Bi at 2.17 Å
O ×1 at 0.0163 0.7433 0.0682; neighbours 2 Ru at 1.95–1.97 Å, 1 Bi at 2.20 Å
O ×1 at 0.4949 0.2534 0.5720; neighbours 2 Ru at 1.96–1.99 Å, 2 Bi at 2.67–2.71 Å
O ×1 at 0.0008 0.7394 0.6679; neighbours 2 Ru at 1.94 Å, 2 Bi at 2.51–2.66 Å
O ×1 at 0.4956 0.2579 0.1828; neighbours 2 Ru at 1.97 Å, 1 Bi at 2.11 Å
O ×1 at 0.7124 0.4406 0.3742; neighbours 2 Ru at 1.93–1.99 Å, 1 Bi at 2.36 Å
O ×1 at 0.1885 0.9607 0.8755; neighbours 2 Ru at 1.95–1.98 Å, 1 Bi at 2.21 Å
O ×1 at 0.2910 0.0393 0.3784; neighbours 2 Ru at 1.98–2.00 Å, 2 Bi at 2.34–2.61 Å
O ×1 at 0.7879 0.5520 0.8714; neighbours 2 Ru at 1.99–2.02 Å, 1 Mg at 2.32 Å, 2 Bi at 2.68–2.74 Å
O ×1 at 0.2889 0.4559 0.3735; neighbours 2 Ru at 1.96 Å, 2 Bi at 2.49–2.72 Å
O ×1 at 0.8031 0.9649 0.8676; neighbours 2 Ru at 1.96 Å, 1 Zn at 2.05 Å, 1 Bi at 2.27 Å
O ×1 at 0.7087 0.0506 0.3834; neighbours 2 Ru at 1.94–1.97 Å, 1 Zn at 2.03 Å, 1 Bi at 2.44 Å
O ×1 at 0.2106 0.5459 0.8704; neighbours 2 Ru at 1.98 Å, 1 Mg at 2.34 Å, 1 Bi at 2.65 Å
O ×1 at 0.9830 0.7501 0.3393; neighbours 1 Zn at 2.01 Å, 3 Bi at 2.12–2.36 Å
O ×1 at 0.5077 0.2703 0.9060; neighbours 3 Bi at 2.16–2.48 Å, 1 Zn at 2.16 Å, 1 Mg at 2.25 Å
O ×1 at 0.0072 0.2484 0.6237; neighbours 4 Bi at 2.18–2.32 Å
Volume 537.7 Å³ per formula unit, formation energy -1143 kcal/mol

---

MgZn2Bi6Ru8O27
Space group P1 (No. 1), 44 atoms in the conventional cell
Cell: a = 7.193 Å, b = 7.242 Å, c = 10.299 Å, α = 90.31 °, β = 90.21 °, γ = 90.30 °
Mg ×1 at 0.8033 0.7418 0.0023; neighbours 5 O at 1.97–2.12 Å
Zn ×1 at 0.1827 0.2678 0.7227; neighbours 4 O at 2.00–2.07 Å
Zn ×1 at 0.0279 0.4275 0.0295; neighbours 4 O at 2.00–2.06 Å
Bi ×1 at 0.7122 0.7220 0.2793; neighbours 6 O at 2.19–2.66 Å
Bi ×1 at 0.2338 0.7640 0.7689; neighbours 7 O at 2.13–2.78 Å
Bi ×1 at 0.7564 0.2316 0.2371; neighbours 8 O at 2.24–2.88 Å
Bi ×1 at 0.4950 0.0274 0.5203; neighbours 8 O at 2.25–2.91 Å
Bi ×1 at 0.0020 0.9936 0.4992; neighbours 8 O at 2.29–2.57 Å
Bi ×1 at 0.4977 0.4597 0.9752; neighbours 6 O at 2.16–2.76 Å
Ru ×1 at 0.7455 0.7530 0.7364; neighbours 6 O at 1.93–2.03 Å
Ru ×1 at 0.2525 0.2517 0.2566; neighbours 6 O at 1.95–2.03 Å
Ru ×1 at 0.2384 0.7504 0.2404; neighbours 6 O at 1.98–2.03 Å
Ru ×1 at 0.7584 0.2581 0.7478; neighbours 6 O at 1.93–2.20 Å
Ru ×1 at 0.5050 0.9999 0.0045; neighbours 6 O at 1.91–2.02 Å
Ru ×1 at 0.0014 0.5016 0.4978; neighbours 6 O at 1.96–2.00 Å
Ru ×1 at 0.0205 0.0168 0.9961; neighbours 6 O at 1.92–2.13 Å
Ru ×1 at 0.4887 0.4973 0.5094; neighbours 6 O at 1.96–2.02 Å
O ×1 at 0.7603 0.0101 0.0801; neighbours 2 Ru at 1.99–2.07 Å, 1 Mg at 2.12 Å, 1 Bi at 2.27 Å
O ×1 at 0.2426 0.4749 0.5908; neighbours 2 Ru at 1.97–1.99 Å, 1 Zn at 2.07 Å, 1 Bi at 2.78 Å
O ×1 at 0.7535 0.0045 0.6612; neighbours 2 Ru at 1.98–2.04 Å, 2 Bi at 2.36–2.45 Å
O ×1 at 0.2282 0.4972 0.1636; neighbours 2 Ru at 1.99–2.03 Å, 1 Zn at 2.05 Å, 1 Bi at 2.76 Å
O ×1 at 0.4395 0.6882 0.3712; neighbours 2 Ru at 2.02 Å, 2 Bi at 2.20–2.91 Å
O ×1 at 0.0046 0.2536 0.8744; neighbours 2 Zn at 2.03 Å, 2 Ru at 2.13–2.20 Å
O ×1 at 0.0460 0.2982 0.3758; neighbours 2 Ru at 1.96 Å, 2 Bi at 2.56 Å
O ×1 at 0.5731 0.7912 0.8874; neighbours 2 Ru at 1.99–2.01 Å, 1 Mg at 2.07 Å, 2 Bi at 2.62–2.73 Å
O ×1 at 0.4506 0.2946 0.3857; neighbours 2 Ru at 1.96 Å, 2 Bi at 2.41–2.72 Å
O ×1 at 0.9606 0.8217 0.8551; neighbours 1 Mg at 1.98 Å, 2 Ru at 2.03–2.06 Å, 1 Bi at 2.20 Å
O ×1 at 0.0431 0.7052 0.3711; neighbours 2 Ru at 1.98–2.00 Å, 2 Bi at 2.48–2.56 Å
O ×1 at 0.5815 0.2014 0.8881; neighbours 2 Ru at 1.97 Å, 1 Bi at 2.16 Å
O ×1 at 0.2644 0.9819 0.9257; neighbours 2 Ru at 1.91 Å, 1 Bi at 2.26 Å
O ×1 at 0.7429 0.5158 0.4333; neighbours 2 Ru at 1.98–2.00 Å, 2 Bi at 2.20–2.88 Å
O ×1 at 0.2473 0.9997 0.3209; neighbours 2 Ru at 1.95–1.98 Å, 2 Bi at 2.55–2.72 Å
O ×1 at 0.7311 0.5074 0.8144; neighbours 2 Ru at 1.94–1.96 Å, 1 Bi at 2.39 Å
O ×1 at 0.5462 0.2913 0.6321; neighbours 2 Ru at 1.95–2.00 Å, 1 Bi at 2.25 Å
O ×1 at 0.0462 0.7953 0.1050; neighbours 2 Ru at 1.97–1.99 Å, 1 Mg at 2.07 Å
O ×1 at 0.9614 0.7130 0.6176; neighbours 2 Ru at 1.98–2.00 Å, 2 Bi at 2.39–2.52 Å
O ×1 at 0.4588 0.2142 0.1264; neighbours 2 Ru at 2.02 Å, 2 Bi at 2.39–2.42 Å
O ×1 at 0.5342 0.7130 0.6237; neighbours 2 Ru at 1.93–1.98 Å, 2 Bi at 2.54–2.66 Å
O ×1 at 0.0456 0.1980 0.1365; neighbours 2 Ru at 1.95 Å, 1 Zn at 2.00 Å, 1 Bi at 2.34 Å
O ×1 at 0.9429 0.2967 0.6156; neighbours 2 Ru at 1.93–1.97 Å, 1 Zn at 2.06 Å, 1 Bi at 2.53 Å
O ×1 at 0.4569 0.7991 0.1287; neighbours 2 Ru at 1.97 Å, 1 Bi at 2.47 Å
O ×1 at 0.2388 0.0127 0.6603; neighbours 1 Zn at 2.00 Å, 3 Bi at 2.13–2.38 Å
O ×1 at 0.7585 0.4959 0.0773; neighbours 1 Mg at 1.97 Å, 1 Zn at 2.06 Å, 3 Bi at 2.16–2.66 Å
O ×1 at 0.7383 0.9923 0.3736; neighbours 4 Bi at 2.19–2.33 Å
Volume 536.5 Å³ per formula unit, formation energy -1170 kcal/mol

---

MgBi2Sb2O8
Space group P1 (No. 1), 13 atoms in the conventional cell
Cell: a = 5.296 Å, b = 6.333 Å, c = 6.620 Å, α = 77.88 °, β = 74.49 °, γ = 67.05 °
Mg ×1 at 0.3655 0.0112 0.3206; neighbours 5 O at 2.03–2.15 Å
Bi ×1 at 0.7447 0.4154 0.0372; neighbours 5 O at 2.07–2.55 Å
Bi ×1 at 0.4623 0.1760 0.7239; neighbours 6 O at 2.15–2.69 Å
Sb ×1 at 0.0635 0.8379 0.0598; neighbours 4 O at 1.95–2.14 Å
Sb ×1 at 0.9345 0.5814 0.5137; neighbours 6 O at 1.96–2.01 Å
O ×1 at 0.8684 0.5998 0.2294; neighbours 2 Sb at 1.98–2.12 Å, 1 Bi at 2.25 Å
O ×1 at 0.1132 0.1500 0.0851; neighbours 2 Bi at 2.07–2.62 Å, 1 Sb at 2.14 Å, 1 Mg at 2.15 Å
O ×1 at 0.0336 0.5498 0.7872; neighbours 1 Sb at 1.97 Å, 2 Bi at 2.21–2.58 Å
O ×1 at 0.6766 0.0473 0.0743; neighbours 1 Sb at 1.95 Å, 1 Mg at 2.03 Å, 2 Bi at 2.45–2.69 Å
O ×1 at 0.7456 0.3598 0.6671; neighbours 1 Sb at 1.99 Å, 2 Bi at 2.15–2.55 Å
O ×1 at 0.2830 0.3066 0.4446; neighbours 1 Sb at 2.01 Å, 1 Mg at 2.04 Å, 1 Bi at 2.17 Å
O ×1 at 0.1525 0.7847 0.3519; neighbours 2 Sb at 2.01–2.04 Å, 1 Mg at 2.09 Å
O ×1 at 0.5980 0.8588 0.5553; neighbours 1 Sb at 1.96 Å, 1 Mg at 2.08 Å, 1 Bi at 2.28 Å
Volume 195.6 Å³ per formula unit, formation energy -481 kcal/mol